## Crystal structures of NaLiTe (computed, machine-learned potential, ±0.5 kcal/mol)

1) F-43m, 79.6 Å³ per formula unit, relative energy 24.8 kcal/mol; a = 6.828 Å
   Na (0.750, 0.250, 0.250): 4 Te at 2.96 Å, 4 Li at 2.96 Å
   Li (0.000, 0.500, 0.000): 4 Na at 2.96 Å
   Te (0.000, 0.500, 0.500): 4 Na at 2.96 Å

2) Pnma, 71.5 Å³ per formula unit, relative energy 0.0 kcal/mol; a = 7.615 Å, b = 4.556 Å, c = 8.246 Å
   Na (0.485, 0.750, 0.314): 5 Te at 3.12–3.27 Å, 6 Li at 3.26–3.59 Å, 4 Na at 3.83–3.95 Å
   Li (0.643, 0.250, 0.072): 4 Te at 2.79–2.83 Å, 6 Na at 3.26–3.59 Å
   Te (0.774, 0.250, 0.393): 4 Li at 2.79–2.83 Å, 5 Na at 3.12–3.27 Å